# MnTe with tellurides of the alkali metals (calculated, ±0.15 eV)

| element | reaction | energy per formula unit of product (eV) |
| --- | --- | --- |
| K | K2Te + MnTe ⟶ K2MnTe2 | -0.63 |
| Rb | Rb2Te + MnTe ⟶ Rb2MnTe2 | -0.73 |
| Cs | Cs2Te + MnTe ⟶ Cs2MnTe2 | -0.81 |